Relaxed crystal structures (computed, ±1.2 kcal/mol per atom)

Li2V2S3O12
Space group Pbca (No. 61), 152 atoms in the conventional cell
Cell: a = 8.622 Å, b = 8.729 Å, c = 23.804 Å
Li ×8 at 0.5374 0.1192 0.2902
Li ×8 at 0.6429 0.4327 0.0102
V ×8 at 0.5028 0.8994 0.0619
V ×8 at 0.4981 0.2953 0.1800
S ×8 at 0.6444 0.4453 0.3002
S ×8 at 0.6490 0.7542 0.4478
S ×8 at 0.6950 0.5924 0.1166
O ×8 at 0.5650 0.8912 0.4651
O ×8 at 0.5820 0.5916 0.2790
O ×8 at 0.5821 0.6140 0.4756
O ×8 at 0.5913 0.4143 0.3567
O ×8 at 0.5945 0.6885 0.0824
O ×8 at 0.5916 0.3199 0.2631
O ×8 at 0.5968 0.5085 0.1572
O ×8 at 0.6423 0.7317 0.3876
O ×8 at 0.6848 0.9530 0.2975
O ×8 at 0.6902 0.1792 0.1475
O ×8 at 0.6890 0.2631 0.4676
O ×8 at 0.7296 0.5178 0.5778
Volume 223.9 Å³ per formula unit, formation energy -861 kcal/mol

NiH8P2O10
Space group P2_1/c (No. 14), 42 atoms in the conventional cell
Cell: a = 5.253 Å, b = 9.761 Å, c = 8.593 Å, β = 123.58 °
Ni ×2 at 0.5000 0.5000 0.0000
P ×4 at 0.4025 0.7145 0.6627
H ×4 at 0.0780 0.5758 0.1560
H ×4 at 0.0669 0.4538 0.2643
H ×4 at 0.0371 0.6144 0.4039
H ×4 at 0.6187 0.7157 0.5117
O ×4 at 0.5103 0.6675 0.8566
O ×4 at 0.3698 0.8678 0.6357
O ×4 at 0.0884 0.6422 0.5281
O ×4 at 0.6337 0.6610 0.6146
O ×4 at 0.9548 0.5375 0.2002
Volume 183.5 Å³ per formula unit, formation energy -789 kcal/mol

Cr2P5O16
Space group Pc (No. 7), 46 atoms in the conventional cell
Cell: a = 4.928 Å, b = 6.631 Å, c = 18.495 Å, β = 90.83 °
Cr ×2 at 0.2473 0.6804 0.4063
Cr ×2 at 0.7539 0.3218 0.5913
P ×2 at 0.9989 0.2405 0.7497
P ×2 at 0.2454 0.6278 0.5769
P ×2 at 0.7349 0.9607 0.3689
P ×2 at 0.2647 0.0425 0.6300
P ×2 at 0.7628 0.3757 0.4240
O ×2 at 0.6550 0.2895 0.4954
O ×2 at 0.4319 0.4763 0.6122
O ×2 at 0.2217 0.1910 0.1343
O ×2 at 0.5713 0.5225 0.3893
O ×2 at 0.9300 0.8552 0.4178
O ×2 at 0.5589 0.9190 0.1152
O ×2 at 0.9496 0.5506 0.5737
O ×2 at 0.4402 0.9243 0.3793
O ×2 at 0.1406 0.3663 0.8043
O ×2 at 0.7805 0.1932 0.3682
O ×2 at 0.8031 0.9157 0.2861
O ×2 at 0.0504 0.4447 0.4336
O ×2 at 0.3393 0.7196 0.5081
O ×2 at 0.8412 0.3510 0.6926
O ×2 at 0.2133 0.0981 0.7118
O ×2 at 0.0649 0.8558 0.0809
Volume 302.2 Å³ per formula unit, formation energy -1257 kcal/mol

KLaH2S2O9
Space group P3_221 (No. 154), 45 atoms in the conventional cell
Cell: a = 7.152 Å, c = 13.164 Å
K ×3 at 0.0000 0.4490 0.3333
La ×3 at 0.4365 0.0000 0.1667
H ×6 at 0.0438 0.0862 0.1240
S ×6 at 0.9957 0.4375 0.0751
O ×6 at 0.1201 0.3692 0.0104
O ×6 at 0.8853 0.5098 0.0040
O ×6 at 0.1378 0.6135 0.1435
O ×6 at 0.8399 0.2531 0.1366
O ×3 at 0.0811 0.0000 0.1667
Volume 194.4 Å³ per formula unit, formation energy -738 kcal/mol

NdCo12B6
Space group R-3m (No. 166), 57 atoms in the conventional cell
Cell: a = 9.409 Å, c = 7.406 Å
Nd ×3 at 0.3333 0.6667 0.6667
Co ×18 at 0.1806 0.0903 0.6328
Co ×18 at 0.3669 0.3669 0.5000
B ×18 at 0.7039 0.8520 0.6211
Volume 189.3 Å³ per formula unit, formation energy -130 kcal/mol

Tl2BaO4
Space group Cmcm (No. 63), 28 atoms in the conventional cell
Cell: a = 3.496 Å, b = 11.305 Å, c = 10.833 Å
Ba ×4 at 0.5000 0.1062 0.2500
Tl ×8 at 0.5000 0.3630 0.4322
O ×4 at 0.5000 0.0000 0.0000
O ×4 at 0.5000 0.4342 0.2500
O ×8 at 0.5000 0.2720 0.6066
Volume 107.0 Å³ per formula unit, formation energy -242 kcal/mol